# Crystal structures (computed, ±5 kJ/mol per atom)

### CaP4O11
Space group Cmce (No. 64), 128 atoms in the conventional cell
Cell: a = 12.655 Å, b = 12.101 Å, c = 12.620 Å
Ca ×8 at 0.5000 0.7334 0.9727; neighbours 6 O at 2.28–2.32 Å
P ×8 at 0.5000 0.4065 0.2873; neighbours 4 O at 1.46–1.62 Å
P ×8 at 0.6799 0.5000 0.0000; neighbours 4 O at 1.47–1.63 Å
P ×16 at 0.3267 0.4379 0.6624; neighbours 4 O at 1.45–1.58 Å
O ×16 at 0.8743 0.3953 0.5220; neighbours 1 P at 1.47 Å, 1 Ca at 2.31 Å
O ×16 at 0.3737 0.3498 0.6006; neighbours 1 P at 1.45 Å, 1 Ca at 2.32 Å
O ×16 at 0.4021 0.4909 0.2687; neighbours 2 P at 1.55–1.62 Å
O ×16 at 0.7619 0.5242 0.9029; neighbours 2 P at 1.56–1.63 Å
O ×8 at 0.5000 0.3679 0.3975; neighbours 1 P at 1.47 Å, 1 Ca at 2.31 Å
O ×8 at 0.2500 0.6100 0.2500; neighbours 2 P at 1.58 Å
O ×8 at 0.5000 0.8321 0.3037; neighbours 1 P at 1.46 Å, 1 Ca at 2.28 Å
Volume 241.6 Å³ per formula unit, formation energy -4026 kJ/mol

### Sn4P3
Space group R-3m (No. 166), 21 atoms in the conventional cell
Cell: a = 3.943 Å, c = 35.205 Å
Sn ×6 at 0.6667 0.3333 0.0440; neighbours 6 P at 2.75–2.91 Å
Sn ×6 at 0.6667 0.3333 0.1992; neighbours 3 P at 2.65 Å, 3 Sn at 3.23 Å
P ×3 at 0.0000 0.0000 0.0000; neighbours 6 Sn at 2.75 Å
P ×6 at 0.3333 0.6667 0.2377; neighbours 6 Sn at 2.65–2.91 Å
Volume 158.0 Å³ per formula unit, formation energy -29 kJ/mol
Same arrangement of atoms: Bi4Te3